## Crystal structure (calculated, machine-learned potential, ±0.03 eV per atom)

### Li2VO2F
Space group P1 (No. 1), 24 atoms in the conventional cell
Cell: a = 2.934 Å, b = 7.765 Å, c = 10.114 Å, α = 71.95 °, β = 89.90 °, γ = 79.24 °
Li ×1 at 0.4190 0.1642 0.8685; neighbours 3 F at 1.92–2.09 Å, 3 O at 2.12–2.15 Å
Li ×1 at 0.0752 0.8463 0.8589; neighbours 3 F at 1.94–2.10 Å, 3 O at 2.07–2.26 Å
Li ×1 at 0.0737 0.8592 0.3838; neighbours 3 O at 1.81–2.28 Å, 3 F at 2.11–2.29 Å
Li ×1 at 0.4397 0.1243 0.4067; neighbours 3 O at 1.84–2.16 Å, 1 F at 2.26 Å
Li ×1 at 0.9353 0.1313 0.6241; neighbours 4 O at 1.85–2.34 Å, 2 F at 2.05 Å
Li ×1 at 0.5629 0.8691 0.0986; neighbours 4 F at 1.89–2.36 Å, 1 O at 2.09 Å
Li ×1 at 0.5650 0.8648 0.5995; neighbours 5 O at 1.88–2.44 Å, 1 F at 2.17 Å
Li ×1 at 0.9231 0.1539 0.1319; neighbours 3 F at 1.98–2.05 Å, 3 O at 2.21 Å
V ×1 at 0.2454 0.4994 0.6292; neighbours 6 O at 1.98–2.05 Å, 1 V at 2.84 Å
V ×1 at 0.2506 0.5013 0.1177; neighbours 5 O at 1.97–2.01 Å, 1 F at 2.12 Å, 2 V at 2.85 Å
V ×1 at 0.7522 0.4986 0.8761; neighbours 6 O at 1.99–2.06 Å, 2 V at 2.85 Å
V ×1 at 0.7786 0.4786 0.3901; neighbours 4 O at 1.89–1.98 Å, 2 F at 2.14–2.16 Å, 1 V at 2.84 Å
O ×1 at 0.3274 0.3438 0.9952; neighbours 3 V at 1.98–2.03 Å, 3 Li at 2.15–2.22 Å
O ×1 at 0.3247 0.3428 0.4997; neighbours 3 V at 1.89–2.03 Å, 3 Li at 2.16–2.26 Å
O ×1 at 0.1809 0.6457 0.7601; neighbours 3 V at 1.98 Å, 3 Li at 2.07–2.44 Å
O ×1 at 0.0004 0.9976 0.5003; neighbours 6 Li at 1.81–1.88 Å
O ×1 at 0.8307 0.3455 0.7470; neighbours 3 V at 2.00–2.04 Å, 3 Li at 2.12–2.34 Å
O ×1 at 0.8143 0.3677 0.2386; neighbours 3 V at 1.97 Å, 1 Li at 2.22 Å
O ×1 at 0.6655 0.6420 0.5022; neighbours 3 V at 1.93–2.05 Å, 3 Li at 2.22–2.28 Å
O ×1 at 0.6734 0.6592 0.0060; neighbours 3 V at 2.01–2.06 Å, 3 Li at 2.09–2.26 Å
F ×1 at 0.1865 0.6564 0.2588; neighbours 3 V at 2.12–2.16 Å, 2 Li at 2.29–2.36 Å
F ×1 at 0.9989 0.0013 0.9971; neighbours 6 Li at 1.89–2.10 Å
F ×1 at 0.5008 0.9983 0.7603; neighbours 6 Li at 1.92–2.17 Å
F ×1 at 0.5039 0.9935 0.2353; neighbours 6 Li at 1.91–2.26 Å
Volume 53.7 Å³ per formula unit, formation energy −15.80 eV per formula unit


## Polymorphs of MgV4O8F4 (±3 kcal/mol)

1) P1, 198.9 Å³ per formula unit, relative energy 0.0 kcal/mol; a = 5.015 Å, b = 5.130 Å, c = 9.170 Å, α = 76.1 °, β = 76.9 °, γ = 61.2 °
   Mg: 2 F at 1.97–2.02 Å, 4 O at 1.98–2.26 Å
   V: 4 O at 1.62–2.36 Å, 2 F at 1.92–2.35 Å
   O: 2 V at 1.62–2.36 Å, 0 to 1 Mg at 1.98–2.26 Å
   F: 2 V at 1.92–2.35 Å, 0 to 1 Mg at 1.97–2.02 Å
2) P1, 209.5 Å³ per formula unit, relative energy 5.9 kcal/mol; a = 4.987 Å, b = 5.324 Å, c = 8.822 Å, α = 81.6 °, β = 76.9 °, γ = 66.9 °
   Mg: 3 F at 2.00–2.04 Å, 3 O at 2.03–2.18 Å
   V: 4 O at 1.63–2.09 Å, 0 to 2 F at 1.86–2.03 Å
   O: 2 V at 1.63–2.09 Å, 0 to 1 Mg at 2.03–2.18 Å
   F: 1 to 2 V at 1.86–2.03 Å, 0 to 1 Mg at 2.00–2.04 Å
3) Pm, 192.0 Å³ per formula unit, relative energy 3.3 kcal/mol; a = 4.053 Å, b = 3.725 Å, c = 12.726 Å, β = 91.8 °
   Mg: 4 F at 1.90–2.11 Å, 2 O at 2.07–2.28 Å
   V: 5 O at 1.58–2.48 Å, 1 F at 1.73–2.04 Å
   O: 2 to 3 V at 1.58–2.48 Å, 0 to 1 Mg at 2.07–2.28 Å
   F: 1 V at 1.73–2.04 Å, 0 to 2 Mg at 1.90–2.11 Å
4) P1, 203.6 Å³ per formula unit, relative energy 13.4 kcal/mol; a = 4.893 Å, b = 5.901 Å, c = 7.243 Å, α = 77.1 °, β = 87.2 °, γ = 88.8 °
   Mg: 3 F at 1.87–2.06 Å, 3 O at 1.95–2.18 Å
   V: 3 to 5 O at 1.63–2.18 Å, 1 F at 1.74–1.92 Å
   O: 2 V at 1.63–2.18 Å, 0 to 1 Mg at 1.95–2.18 Å
   F: 0 to 1 Mg at 1.87–2.06 Å, 1 V at 1.74–1.92 Å
5) P1, 198.0 Å³ per formula unit, relative energy 11.0 kcal/mol; a = 5.046 Å, b = 5.079 Å, c = 9.297 Å, α = 104.7 °, β = 90.3 °, γ = 119.6 °
   Mg: 2 F at 1.96–2.01 Å, 4 O at 2.01–2.16 Å
   V: 4 O at 1.62–2.35 Å, 2 F at 1.91–2.37 Å
   O: 2 V at 1.62–2.35 Å, 0 to 1 Mg at 2.01–2.16 Å
   F: 2 V at 1.91–2.37 Å, 0 to 1 Mg at 1.96–2.01 Å
6) P1, 195.3 Å³ per formula unit, relative energy 6.5 kcal/mol; a = 4.974 Å, b = 5.046 Å, c = 9.242 Å, α = 75.4 °, β = 75.6 °, γ = 61.7 °
   Mg: 2 F at 1.93–2.09 Å, 4 O at 2.00–2.13 Å
   V: 4 O at 1.62–2.34 Å, 2 F at 1.89–2.32 Å
   O: 2 V at 1.62–2.34 Å, 0 to 1 Mg at 2.00–2.13 Å
   F: 0 to 1 Mg at 1.93–2.09 Å, 2 V at 1.89–2.32 Å


## Polymorphs of Li2VF6 (±7 meV/atom)

1) P4_2/mnm, 91.5 Å³ per formula unit, relative energy 0 meV/atom; a = 4.538 Å, c = 8.886 Å
   Li: 6 F at 1.96–2.06 Å
   V: 6 F at 1.80–1.86 Å
   F: 1 V at 1.80–1.86 Å, 2 Li at 1.96–2.06 Å
2) P2_1/c, 88.7 Å³ per formula unit, relative energy 80 meV/atom; a = 4.890 Å, b = 4.978 Å, c = 14.916 Å, β = 102.1 °
   Li: 5 to 7 F at 1.94–2.29 Å
   V: 7 F at 1.80–2.02 Å
   F: 1 to 2 V at 1.80–2.02 Å, 0 to 3 Li at 1.94–2.29 Å
3) C2/m, 116.5 Å³ per formula unit, relative energy 30 meV/atom; a = 9.280 Å, b = 5.474 Å, c = 5.014 Å, β = 113.9 °
   Li: 5 F at 1.88–2.05 Å
   V: 6 F at 1.78–1.86 Å
   F: 1 V at 1.78–1.86 Å, 1 to 2 Li at 1.88–2.05 Å
4) P1, 100.2 Å³ per formula unit, relative energy 30 meV/atom; a = 8.382 Å, b = 8.384 Å, c = 9.921 Å, α = 81.9 °, β = 82.5 °, γ = 60.9 °
   Li: 4 to 6 F at 1.82–2.31 Å
   V: 6 F at 1.74–1.94 Å
   F: 1 V at 1.74–1.94 Å, 1 to 3 Li at 1.82–2.31 Å


## Polymorphs of Li5VO4F (±1.7 kcal/mol)

A) Cc, 111.7 Å³ per formula unit, energy above the lowest 0.0 kcal/mol; a = 6.015 Å, b = 8.396 Å, c = 8.876 Å, β = 94.8 °
   Li: 3 O at 1.90–2.04 Å, 1 F at 1.92–1.99 Å
   V: 4 O at 1.75–1.82 Å
   O: 1 V at 1.75–1.82 Å, 3 to 4 Li at 1.90–2.04 Å
   F: 5 Li at 1.92–1.99 Å

B) Cm, 98.4 Å³ per formula unit, energy above the lowest 1.1 kcal/mol; a = 9.224 Å, b = 3.943 Å, c = 5.681 Å, β = 107.8 °
   Li: 3 to 5 O at 1.90–2.21 Å, 0 to 2 F at 1.96–2.11 Å
   V: 5 O at 1.83–1.98 Å, 1 F at 2.25 Å
   O: 1 to 2 V at 1.83–1.98 Å, 4 to 5 Li at 1.90–2.21 Å
   F: 5 Li at 1.96–2.11 Å, 1 V at 2.25 Å

C) P2_1, 109.2 Å³ per formula unit, energy above the lowest 1.1 kcal/mol; a = 5.144 Å, b = 8.743 Å, c = 5.290 Å, β = 113.4 °
   Li: 3 to 4 O at 1.92–2.18 Å, 0 to 1 F at 1.81–2.04 Å
   V: 4 O at 1.78–1.84 Å
   O: 1 V at 1.78–1.84 Å, 4 to 5 Li at 1.92–2.18 Å
   F: 4 Li at 1.81–2.04 Å


## Polymorphs of Li3V3O5F3 (±7 meV/atom)

1) P1, 146.2 Å³ per formula unit, energy above the lowest 134 meV/atom; a = 5.832 Å, b = 5.844 Å, c = 5.883 Å, α = 60.6 °, β = 62.3 °, γ = 61.4 °
   Li: 2 to 5 O at 1.90–2.20 Å, 1 to 2 F at 1.93–2.06 Å
   V: 3 to 4 O at 1.78–2.03 Å, 2 to 3 F at 2.05–2.21 Å, 0 to 1 V at 2.87 Å
   O: 2 V at 1.78–2.03 Å, 2 Li at 1.90–2.20 Å
   F: 2 to 3 V at 2.05–2.21 Å, 1 to 2 Li at 1.93–2.06 Å
2) P1, 142.7 Å³ per formula unit, energy above the lowest 19 meV/atom; a = 5.750 Å, b = 5.828 Å, c = 5.875 Å, α = 119.3 °, β = 90.2 °, γ = 118.9 °
   Li: 1 to 3 F at 1.92–2.04 Å, 2 to 3 O at 1.95–2.12 Å
   V: 3 to 5 O at 1.83–2.01 Å, 1 to 3 F at 2.03–2.23 Å, 0 to 1 V at 2.80 Å
   O: 2 to 3 V at 1.83–2.01 Å, 1 to 2 Li at 1.95–2.12 Å
   F: 2 Li at 1.92–2.04 Å, 2 V at 2.03–2.23 Å
3) P1, 143.7 Å³ per formula unit, energy above the lowest 86 meV/atom; a = 5.761 Å, b = 5.843 Å, c = 5.864 Å, α = 90.1 °, β = 119.0 °, γ = 118.9 °
   Li: 2 to 4 O at 1.92–2.10 Å, 1 to 2 F at 1.95–2.10 Å
   V: 3 to 5 O at 1.86–1.99 Å, 1 to 3 F at 2.00–2.27 Å, 1 to 2 V at 2.74–2.80 Å
   O: 2 to 3 V at 1.86–1.99 Å, 1 to 2 Li at 1.92–2.10 Å
   F: 1 to 2 Li at 1.95–2.10 Å, 2 to 3 V at 2.00–2.27 Å
4) Cm, 139.7 Å³ per formula unit, energy above the lowest 0 meV/atom; a = 10.083 Å, b = 5.854 Å, c = 5.762 Å, β = 124.7 °
   Li: 2 to 3 F at 1.90–2.03 Å, 1 to 4 O at 1.91–2.15 Å
   V: 4 O at 1.79–2.04 Å, 0 to 2 F at 2.00–2.06 Å
   O: 2 to 3 V at 1.79–2.04 Å, 1 to 2 Li at 1.91–2.15 Å
   F: 2 to 3 Li at 1.90–2.03 Å, 1 to 2 V at 2.00–2.06 Å


## Polymorphs of V3O2F6

1) P-1, 126.3 Å³ per formula unit, energy above the lowest 0 meV/atom
   V: 4 F at 1.89–1.98 Å, 2 O at 1.72–2.07 Å
   O: 3 V at 1.72–2.07 Å
   F: 2 V at 1.89–1.98 Å

2) Pc, 126.2 Å³ per formula unit, energy above the lowest 2 meV/atom
   V: 4 F at 1.90–1.97 Å, 2 O at 1.72–2.08 Å
   O: 3 V at 1.72–2.08 Å
   F: 2 V at 1.90–1.97 Å

3) P-1, 130.0 Å³ per formula unit, energy above the lowest 26 meV/atom
   V: 1 to 2 O at 1.63–2.11 Å, 4 to 5 F at 1.88–2.11 Å
   O: 2 to 3 V at 1.63–2.11 Å
   F: 2 to 3 V at 1.88–2.11 Å